# Lowest-energy products of mixtures of solids, 0 K (computed, machine-learned potential)

AgCl + TcCl4: no products of lower energy found
ZrTe2 + HgTe: no products of lower energy found
CdS + Tl2S: no products of lower energy found
3 Ho2Se3 + 2 SnSe2 → Ho6Se11 + 2 SnSe   -4 ± 15 kcal/mol
CeS2 + Y → CeS + YS   -69 ± 3 kcal/mol
PtTe2 + MnTe: no products of lower energy found
LaCl3 + PCl3: no products of lower energy found
NaI + Pb: no products of lower energy found